Relaxed crystal structures (computed, ±0.03 eV/atom)

### NaReO4
Space group I4_1/a (No. 88), 24 atoms in the conventional cell, origin choice 2
Cell: a = 5.325 Å, c = 11.556 Å
Na ×4 at 0.0000 0.2500 0.1250; neighbours 8 O at 2.49–2.60 Å
Re ×4 at 0.5000 0.7500 0.1250; neighbours 4 O at 1.73 Å
O ×16 at 0.8665 0.9833 0.2905; neighbours 1 Re at 1.73 Å, 2 Na at 2.49–2.60 Å
Volume 81.9 Å³ per formula unit, formation energy -1.867 eV/atom
Same arrangement of atoms: KTcO4, AgTcO4, RbIO4, AgReO4

---

### Na3ReO5
Space group P3_121 (No. 152), 27 atoms in the conventional cell
Cell: a = 5.479 Å, c = 13.551 Å
Na ×6 at 0.6240 0.9265 0.5823; neighbours 7 O at 2.29–3.02 Å
Na ×3 at 0.0000 0.7232 0.1667; neighbours 6 O at 2.30–2.76 Å
Re ×3 at 0.0000 0.6229 0.6667; neighbours 5 O at 1.78–1.83 Å
O ×6 at 0.1687 0.5071 0.0630; neighbours 1 Re at 1.83 Å, 5 Na at 2.31–3.02 Å
O ×3 at 0.0000 0.2988 0.6667; neighbours 1 Re at 1.78 Å, 4 Na at 2.35–2.76 Å
O ×6 at 0.3236 0.1594 0.1072; neighbours 1 Re at 1.81 Å, 3 Na at 2.29–2.34 Å
Volume 117.4 Å³ per formula unit, formation energy -1.884 eV/atom

---

### NaRhO2
Space group R-3m (No. 166), 12 atoms in the conventional cell
Cell: a = 3.087 Å, c = 15.378 Å
Na ×3 at 0.0000 0.0000 0.0000; neighbours 6 O at 2.35 Å
Rh ×3 at 0.6667 0.3333 0.8333; neighbours 6 O at 2.06 Å
O ×6 at 0.0000 0.0000 0.7660; neighbours 3 Rh at 2.06 Å, 3 Na at 2.35 Å
Volume 42.3 Å³ per formula unit, formation energy -1.357 eV/atom
Same arrangement of atoms: PrUN2, EuYO2, Ba2NF, TlSbTe2

---

### Na2RhW3S2O8
Space group P2_1/c (No. 14), 64 atoms in the conventional cell
Cell: a = 8.306 Å, b = 10.744 Å, c = 13.610 Å, β = 124.71 °
Na ×4 at 0.0352 0.4820 0.3316; neighbours 4 O at 2.30–2.45 Å
Na ×4 at 0.3924 0.5823 0.5778; neighbours 5 O at 2.34–2.52 Å
Rh ×4 at 0.2235 0.8465 0.4786; neighbours 1 O at 2.22 Å, 3 W at 2.40–2.50 Å
W ×4 at 0.5682 0.9092 0.6371; neighbours 2 O at 2.12–2.55 Å, 3 W at 2.43–2.85 Å, 1 Rh at 2.50 Å
W ×4 at 0.4008 0.6295 0.8893; neighbours 1 O at 2.07 Å, 1 Rh at 2.40 Å, 3 W at 2.43–2.85 Å
W ×4 at 0.2531 0.0749 0.4580; neighbours 2 O at 2.14–2.32 Å, 2 W at 2.47 Å, 1 Rh at 2.50 Å
S ×4 at 0.7092 0.0996 0.2285; neighbours 4 O at 1.46–1.51 Å
S ×4 at 0.1306 0.3121 0.5745; neighbours 4 O at 1.45–1.49 Å
O ×4 at 0.0804 0.5741 0.1901; neighbours 1 S at 1.47 Å, 1 W at 2.32 Å, 1 Na at 2.38 Å
O ×4 at 0.1138 0.1928 0.5155; neighbours 1 S at 1.48 Å, 1 W at 2.14 Å
O ×4 at 0.7174 0.8007 0.7950; neighbours 1 S at 1.49 Å, 1 W at 2.12 Å
O ×4 at 0.1756 0.4136 0.5238; neighbours 1 S at 1.45 Å, 2 Na at 2.30–2.36 Å
O ×4 at 0.6775 0.2639 0.7391; neighbours 1 S at 1.51 Å, 1 W at 2.07 Å
O ×4 at 0.5929 0.0274 0.2576; neighbours 1 S at 1.46 Å, 1 Na at 2.35 Å, 1 W at 2.55 Å
O ×4 at 0.6474 0.4307 0.6065; neighbours 1 S at 1.47 Å, 3 Na at 2.34–2.52 Å
O ×4 at 0.9385 0.3312 0.5567; neighbours 1 S at 1.49 Å, 1 Rh at 2.22 Å, 2 Na at 2.45 Å
Volume 249.6 Å³ per formula unit, formation energy -0.992 eV/atom

---

### Na4RhW5O26
Space group P1 (No. 1), 72 atoms in the conventional cell
Cell: a = 9.974 Å, b = 11.118 Å, c = 11.146 Å, α = 94.43 °, β = 115.58 °, γ = 113.71 °
Na: neighbours 6 to 8 O at 2.22–3.04 Å
Rh: neighbours 6 O at 1.93–2.21 Å
W: neighbours 6 O at 1.72–2.63 Å
O: neighbours 0 to 1 O at 1.20–1.30 Å, 0 to 3 Na at 2.22–3.04 Å, 0 to 5 W at 1.72–2.63 Å, 0 to 2 Rh at 1.93–2.21 Å
Volume 486.3 Å³ per formula unit, formation energy -1.621 eV/atom

---

### NaRuO3
Space group Pm-3m (No. 221), 5 atoms in the conventional cell
Cell: a = 3.806 Å
Na ×1 at 0.0000 0.0000 0.0000; neighbours 12 O at 2.69 Å
Ru ×1 at 0.5000 0.5000 0.5000; neighbours 6 O at 1.90 Å
O ×3 at 0.5000 0.5000 0.0000; neighbours 2 Ru at 1.90 Å, 4 Na at 2.69 Å
Volume 55.1 Å³ per formula unit, formation energy -1.165 eV/atom
Same arrangement of atoms: LiHoO3, NaAlO3, SmSbO3, LiYbO3

---

### Na11Ru16O36
Space group P1 (No. 1), 63 atoms in the conventional cell
Cell: a = 5.575 Å, b = 11.361 Å, c = 11.698 Å, α = 73.93 °, β = 83.41 °, γ = 75.85 °
Na: neighbours 6 to 8 O at 2.25–3.03 Å
Ru: neighbours 6 O at 1.89–2.13 Å, 1 Ru at 2.52–2.55 Å
O: neighbours 2 to 3 Ru at 1.89–2.13 Å, 1 to 4 Na at 2.25–3.03 Å
Volume 689.5 Å³ per formula unit, formation energy -1.257 eV/atom

---

### NaRu2O4
Space group Pnma (No. 62), 28 atoms in the conventional cell
Cell: a = 9.300 Å, b = 2.788 Å, c = 11.121 Å
Na ×4 at 0.7402 0.2500 0.1569; neighbours 8 O at 2.34–2.57 Å
Ru ×4 at 0.5596 0.2500 0.3839; neighbours 6 O at 1.97–2.04 Å
Ru ×4 at 0.5841 0.2500 0.8953; neighbours 6 O at 1.98–2.03 Å
O ×4 at 0.7918 0.2500 0.8391; neighbours 3 Ru at 2.03 Å, 2 Na at 2.48 Å
O ×4 at 0.8868 0.2500 0.5259; neighbours 3 Ru at 2.03 Å, 2 Na at 2.34 Å
O ×4 at 0.9746 0.2500 0.2788; neighbours 3 Ru at 1.97 Å, 2 Na at 2.57 Å
O ×4 at 0.5873 0.2500 0.5639; neighbours 3 Ru at 2.02–2.04 Å, 2 Na at 2.36 Å
Volume 72.1 Å³ per formula unit, formation energy -1.211 eV/atom


Relaxed crystal structure (±0.03 eV per atom)

NaRuO2
Space group Pm (No. 6), 8 atoms in the conventional cell
Cell: a = 4.975 Å, b = 3.140 Å, c = 5.717 Å, β = 106.16 °
Na ×1 at 0.8714 0.0000 0.9957
Na ×1 at 0.3714 0.5000 0.9850
Ru ×1 at 0.5357 0.5000 0.5003
Ru ×1 at 0.0111 0.0000 0.5065
O ×1 at 0.4308 0.0000 0.6973
O ×1 at 0.9389 0.5000 0.7215
O ×1 at 0.1173 0.5000 0.3090
O ×1 at 0.6067 0.0000 0.2838
Volume 42.9 Å³ per formula unit, formation energy -4.92 eV per formula unit